## Crystal structures (calculated, ±0.03 eV per atom)

### Li2Co3BiO8
Space group R-3m (No. 166), 42 atoms in the conventional cell
Cell: a = 5.709 Å, c = 14.917 Å
Li ×6 at 0.0000 0.0000 0.1235; neighbours 4 O at 1.92–2.13 Å
Co ×9 at 0.0000 0.5000 0.0000; neighbours 6 O at 1.92 Å
Bi ×3 at 0.3333 0.6667 0.1667; neighbours 6 O at 2.10 Å
O ×18 at 0.1773 0.8227 0.0709; neighbours 2 Co at 1.92 Å, 1 Li at 1.92 Å, 1 Bi at 2.10 Å
O ×6 at 0.6667 0.3333 0.0671; neighbours 3 Co at 1.93 Å, 1 Li at 2.13 Å
Volume 140.3 Å³ per formula unit, formation energy -20.38 eV per formula unit
Same arrangement of atoms: NiMn2V3O8, Li2Cr3NbO8, Mg2SmMn3S8, Mg2AlCr3S8

### MgCo2Bi4O12
Space group P2 (No. 3), 19 atoms in the conventional cell
Cell: a = 4.958 Å, b = 9.751 Å, c = 5.056 Å, β = 91.29 °
Mg ×1 at 0.0000 0.0121 0.5000; neighbours 6 O at 1.95–2.16 Å
Co ×1 at 0.5000 0.0114 0.5000; neighbours 6 O at 2.02–2.21 Å
Co ×1 at 0.0000 0.5157 0.0000; neighbours 6 O at 2.09–2.15 Å
Bi ×1 at 0.5000 0.3497 0.5000; neighbours 6 O at 2.24–2.43 Å
Bi ×1 at 0.5000 0.6833 0.5000; neighbours 6 O at 2.08–2.19 Å
Bi ×1 at 0.0000 0.1893 0.0000; neighbours 6 O at 2.04–2.25 Å
Bi ×1 at 0.0000 0.8374 0.0000; neighbours 6 O at 2.06–2.17 Å
O ×2 at 0.2836 0.5276 0.3126; neighbours 2 Bi at 2.08–2.24 Å, 1 Co at 2.09 Å
O ×2 at 0.2486 0.1520 0.3353; neighbours 1 Co at 2.02 Å, 1 Mg at 2.03 Å, 2 Bi at 2.11–2.43 Å
O ×2 at 0.2635 0.8564 0.3476; neighbours 1 Co at 2.05 Å, 1 Mg at 2.16 Å, 2 Bi at 2.17 Å
O ×2 at 0.2077 0.3493 0.8415; neighbours 2 Bi at 2.04–2.28 Å, 1 Co at 2.09 Å
O ×2 at 0.2196 0.6831 0.8296; neighbours 2 Bi at 2.06–2.19 Å, 1 Co at 2.15 Å
O ×2 at 0.2128 0.0072 0.8286; neighbours 1 Mg at 1.95 Å, 2 Bi at 2.16–2.25 Å, 1 Co at 2.21 Å
Volume 244.4 Å³ per formula unit, formation energy -21.29 eV per formula unit

### Mg6CoBiO8
Space group P4/mmm (No. 123), 16 atoms in the conventional cell
Cell: a = 4.405 Å, c = 8.797 Å
Mg ×1 at 0.5000 0.5000 0.0000; neighbours 6 O at 2.20 Å
Mg ×1 at 0.5000 0.5000 0.5000; neighbours 6 O at 2.19 Å
Mg ×4 at 0.5000 0.0000 0.7740; neighbours 6 O at 1.99–2.41 Å
Co ×1 at 0.0000 0.0000 0.0000; neighbours 6 O at 2.10–2.20 Å
Bi ×1 at 0.0000 0.0000 0.5000; neighbours 6 O at 2.20–2.30 Å
O ×2 at 0.0000 0.0000 0.7617; neighbours 1 Co at 2.10 Å, 4 Mg at 2.21 Å, 1 Bi at 2.30 Å
O ×2 at 0.5000 0.5000 0.7494; neighbours 6 Mg at 2.19–2.21 Å
O ×2 at 0.5000 0.0000 0.0000; neighbours 4 Mg at 1.99–2.20 Å, 2 Co at 2.20 Å
O ×2 at 0.5000 0.0000 0.5000; neighbours 4 Mg at 2.20–2.41 Å, 2 Bi at 2.20 Å
Volume 170.7 Å³ per formula unit, formation energy -36.62 eV per formula unit
Same arrangement of atoms: Mg6HfVO8, Mg6CdCoO8, LiMg6FeO8, KMg6TiO8

### MgCo3BiO8
Space group R3m (No. 160), 39 atoms in the conventional cell
Cell: a = 5.731 Å, c = 15.033 Å
Mg ×3 at 0.6667 0.3333 0.2037; neighbours 4 O at 1.96–2.03 Å
Co ×9 at 0.4972 0.9943 0.0006; neighbours 6 O at 1.88–1.97 Å
Bi ×3 at 0.3333 0.6667 0.1644; neighbours 6 O at 2.11 Å
O ×9 at 0.1781 0.8219 0.0681; neighbours 2 Co at 1.88 Å, 1 Bi at 2.11 Å
O ×3 at 0.6667 0.3333 0.0689; neighbours 3 Co at 1.97 Å, 1 Mg at 2.03 Å
O ×9 at 0.0225 0.5112 0.2602; neighbours 1 Mg at 1.96 Å, 2 Co at 1.96 Å, 1 Bi at 2.11 Å
O ×3 at 0.0000 0.0000 0.2700; neighbours 3 Co at 1.89 Å
Volume 142.5 Å³ per formula unit, formation energy -18.14 eV per formula unit

### MgCo3BiO8
Space group R-3m (No. 166), 39 atoms in the conventional cell
Cell: a = 5.702 Å, c = 15.554 Å
Mg ×3 at 0.3333 0.6667 0.6667; neighbours 6 O at 2.04 Å
Co ×9 at 0.0000 0.5000 0.0000; neighbours 6 O at 1.90 Å
Bi ×3 at 0.6667 0.3333 0.8333; neighbours 6 O at 2.18 Å
O ×18 at 0.8217 0.1783 0.9335; neighbours 2 Co at 1.90 Å, 1 Mg at 2.04 Å, 1 Bi at 2.18 Å
O ×6 at 0.3333 0.6667 0.9379; neighbours 3 Co at 1.91 Å
Volume 146.0 Å³ per formula unit, formation energy -18.26 eV per formula unit
Same arrangement of atoms: LiCo3NiO8, LiCo3FeO8

### MgCo2Bi4O12
Space group Amm2 (No. 38), 38 atoms in the conventional cell
Cell: a = 10.110 Å, b = 6.704 Å, c = 7.541 Å
Mg ×2 at 0.5000 0.0000 0.7229; neighbours 4 O at 1.98–2.06 Å
Co ×2 at 0.0000 0.0000 0.9670; neighbours 5 O at 1.83–1.97 Å
Co ×2 at 0.5000 0.0000 0.3728; neighbours 4 O at 1.74–1.93 Å
Bi ×4 at 0.6904 0.0000 0.0354; neighbours 6 O at 2.10–2.73 Å
Bi ×4 at 0.8380 0.0000 0.5297; neighbours 6 O at 2.03–2.20 Å
O ×4 at 0.5000 0.7411 0.3933; neighbours 1 Co at 1.74 Å, 1 Mg at 2.06 Å, 2 Bi at 2.73 Å
O ×8 at 0.8571 0.6877 0.5297; neighbours 1 Co at 1.97 Å, 2 Bi at 2.10 Å
O ×4 at 0.6957 0.0000 0.7203; neighbours 1 Mg at 1.98 Å, 2 Bi at 2.03–2.38 Å
O ×2 at 0.0000 0.0000 0.7248; neighbours 1 Co at 1.83 Å, 2 Bi at 2.20 Å
O ×2 at 0.0000 0.0000 0.3603; neighbours 2 Bi at 2.08 Å
O ×4 at 0.6890 0.0000 0.3379; neighbours 1 Co at 1.93 Å, 2 Bi at 2.09–2.28 Å
Volume 255.5 Å³ per formula unit, formation energy -20.60 eV per formula unit

---

MgCo2Bi2O8
Space group C2/m (No. 12), 26 atoms in the conventional cell
Cell: a = 10.440 Å, b = 5.916 Å, c = 6.882 Å, β = 125.74 °
Mg ×2 at 0.0000 0.5000 0.0000; neighbours 6 O at 2.04–2.12 Å
Co ×4 at 0.2500 0.7500 0.0000; neighbours 6 O at 1.93 Å
Bi ×2 at 0.0000 0.0000 0.0000; neighbours 6 O at 2.10 Å
Bi ×2 at 0.5000 0.5000 0.5000; neighbours 6 O at 2.31–2.45 Å
O ×8 at 0.9782 0.7520 0.1975; neighbours 1 Co at 1.93 Å, 2 Bi at 2.10–2.45 Å, 1 Mg at 2.12 Å
O ×4 at 0.2456 0.0000 0.1778; neighbours 2 Co at 1.94 Å, 1 Bi at 2.10 Å
O ×4 at 0.2385 0.5000 0.1723; neighbours 2 Co at 1.94 Å, 1 Mg at 2.04 Å, 1 Bi at 2.31 Å
Volume 172.5 Å³ per formula unit, formation energy -17.09 eV per formula unit

Mg6CoBiO8
Space group Amm2 (No. 38), 32 atoms in the conventional cell
Cell: a = 4.132 Å, b = 4.132 Å, c = 21.916 Å
Mg ×2 at 0.0000 0.5000 0.9283; neighbours 6 O at 2.07–2.16 Å
Mg ×2 at 0.5000 0.0000 0.9270; neighbours 6 O at 2.06–2.15 Å
Mg ×2 at 0.0000 0.0000 0.8303; neighbours 6 O at 2.07–2.27 Å
Mg ×2 at 0.0000 0.0000 0.0228; neighbours 5 O at 2.07–2.09 Å
Mg ×2 at 0.5000 0.5000 0.8303; neighbours 6 O at 2.07–2.27 Å
Mg ×2 at 0.5000 0.5000 0.0232; neighbours 5 O at 2.07–2.10 Å
Co ×2 at 0.0000 0.5000 0.7368; neighbours 5 O at 2.03–2.08 Å
Bi ×2 at 0.5000 0.5000 0.1826; neighbours 4 O at 2.28 Å
O ×2 at 0.0000 0.5000 0.8295; neighbours 1 Co at 2.03 Å, 5 Mg at 2.07–2.16 Å
O ×2 at 0.0000 0.5000 0.0248; neighbours 5 Mg at 2.07–2.12 Å
O ×2 at 0.5000 0.0000 0.8330; neighbours 5 Mg at 2.06 Å
O ×2 at 0.5000 0.0000 0.0250; neighbours 5 Mg at 2.07–2.15 Å
O ×2 at 0.0000 0.0000 0.7268; neighbours 2 Co at 2.08 Å, 1 Mg at 2.27 Å, 2 Bi at 2.28 Å
O ×2 at 0.0000 0.0000 0.9273; neighbours 6 Mg at 2.07–2.13 Å
O ×2 at 0.5000 0.5000 0.7268; neighbours 2 Co at 2.08 Å, 1 Mg at 2.27 Å, 2 Bi at 2.28 Å
O ×2 at 0.5000 0.5000 0.9273; neighbours 6 Mg at 2.07–2.13 Å
Volume 187.1 Å³ per formula unit, formation energy -38.89 eV per formula unit

MgCo2Bi4O12
Space group Cm (No. 8), 38 atoms in the conventional cell
Cell: a = 9.029 Å, b = 6.479 Å, c = 9.159 Å, β = 97.44 °
Mg ×2 at 0.3002 0.0000 0.3531; neighbours 4 O at 1.96–2.02 Å
Co ×2 at 0.9998 0.0000 0.9957; neighbours 6 O at 1.79–2.01 Å
Co ×2 at 0.5987 0.0000 0.5194; neighbours 5 O at 1.97–2.22 Å
Bi ×2 at 0.9680 0.0000 0.3228; neighbours 6 O at 2.05–2.16 Å
Bi ×2 at 0.0041 0.0000 0.6719; neighbours 6 O at 2.04–2.22 Å
Bi ×2 at 0.5985 0.0000 0.1578; neighbours 5 O at 2.13–2.47 Å
Bi ×2 at 0.3970 0.0000 0.8131; neighbours 5 O at 2.21–2.43 Å
O ×2 at 0.1496 0.0000 0.4977; neighbours 1 Mg at 2.02 Å, 2 Bi at 2.14–2.19 Å
O ×2 at 0.1366 0.0000 0.1875; neighbours 1 Mg at 1.98 Å, 1 Co at 2.01 Å, 1 Bi at 2.08 Å
O ×2 at 0.1454 0.0000 0.8809; neighbours 1 Co at 1.79 Å, 2 Bi at 2.16–2.43 Å
O ×4 at 0.4708 0.8152 0.3416; neighbours 1 Mg at 1.96 Å, 2 Bi at 2.05–2.47 Å, 1 Co at 2.22 Å
O ×4 at 0.5274 0.8124 0.6650; neighbours 1 Co at 1.97 Å, 2 Bi at 2.04–2.26 Å
O ×4 at 0.4953 0.7959 0.9931; neighbours 1 Co at 1.92 Å, 2 Bi at 2.13–2.21 Å
O ×2 at 0.8431 0.0000 0.1160; neighbours 1 Co at 1.90 Å, 2 Bi at 2.08–2.29 Å
O ×2 at 0.8595 0.0000 0.8284; neighbours 1 Co at 1.86 Å, 1 Bi at 2.06 Å
O ×2 at 0.8176 0.0000 0.4883; neighbours 1 Co at 2.03 Å, 2 Bi at 2.16–2.22 Å
Volume 265.6 Å³ per formula unit, formation energy -20.57 eV per formula unit

MgCoBiO3
Space group P1 (No. 1), 6 atoms in the conventional cell
Cell: a = 3.520 Å, b = 4.862 Å, c = 5.372 Å, α = 112.19 °, β = 97.92 °, γ = 92.91 °
Mg ×1 at 0.4472 0.4406 0.8077; neighbours 4 O at 1.97–2.00 Å
Co ×1 at 0.7167 0.8501 0.4790; neighbours 3 O at 1.84–2.04 Å, 1 Bi at 2.68 Å
Bi ×1 at 0.9426 0.1135 0.1586; neighbours 5 O at 2.15–2.92 Å, 1 Co at 2.68 Å
O ×1 at 0.5095 0.8497 0.8152; neighbours 1 Mg at 1.97 Å, 1 Co at 2.04 Å, 2 Bi at 2.15–2.92 Å
O ×1 at 0.5945 0.4836 0.1952; neighbours 1 Co at 1.84 Å, 1 Mg at 2.00 Å, 2 Bi at 2.19–2.78 Å
O ×1 at 0.9055 0.2624 0.6604; neighbours 1 Co at 1.90 Å, 2 Mg at 1.98 Å, 1 Bi at 2.54 Å
Volume 83.8 Å³ per formula unit, formation energy -8.67 eV per formula unit